Crystal structures of HfPd3 (computed, from a machine-learned potential, ±0.6 kcal/mol)

a) Pm-3m, 61.5 Å³ per formula unit, relative energy 0.6 kcal/mol; a = 3.948 Å
   Hf (0.500, 0.500, 0.500): 12 Pd at 2.79 Å, 6 Hf at 3.95 Å
   Pd (0.000, 0.000, 0.500): 4 Hf at 2.79 Å, 8 Pd at 2.79 Å

b) P6_3/mmc, 61.6 Å³ per formula unit, relative energy 0.0 kcal/mol; a = 5.575 Å, c = 9.151 Å
   Hf (0.667, 0.333, 0.750): 12 Pd at 2.79 Å, 6 Hf at 3.95 Å
   Hf (0.000, 0.000, 0.500): 12 Pd at 2.79–2.81 Å, 6 Hf at 3.95 Å
   Pd (0.169, 0.339, 0.750): 8 Pd at 2.74–2.83 Å, 4 Hf at 2.79–2.81 Å
   Pd (0.500, 0.000, 0.000): 8 Pd at 2.79 Å, 4 Hf at 2.79 Å

---

Crystal structures of HfPd (±7 meV/atom)

1) Pm-3m, 35.5 Å³ per formula unit, relative energy 70 meV/atom
   Hf: 8 Pd at 2.85 Å, 6 Hf at 3.29 Å
   Pd: 8 Hf at 2.85 Å, 6 Pd at 3.29 Å

2) Cmcm, 36.3 Å³ per formula unit, relative energy 0 meV/atom
   Hf: 7 Pd at 2.75–2.88 Å, 10 Hf at 3.28–4.33 Å
   Pd: 7 Hf at 2.75–2.88 Å, 4 Pd at 2.82–3.28 Å

---

Crystal structures of HfPd2In (±0.6 kcal/mol)

a) Fm-3m, 68.0 Å³ per formula unit, relative energy 0.0 kcal/mol; a = 6.479 Å
   Hf (0.000, 0.500, 0.000): 8 Pd at 2.81 Å, 6 In at 3.24 Å
   In (0.000, 0.000, 0.000): 8 Pd at 2.81 Å, 6 Hf at 3.24 Å
   Pd (0.250, 0.250, 0.250): 4 In at 2.81 Å, 4 Hf at 2.81 Å, 6 Pd at 3.24 Å
b) P4/mmm, 70.1 Å³ per formula unit, relative energy 8.4 kcal/mol; a = 3.334 Å, c = 6.310 Å
   Hf (0.500, 0.500, 0.000): 8 Pd at 2.78 Å, 2 In at 3.15 Å, 4 Hf at 3.33 Å
   In (0.500, 0.500, 0.500): 8 Pd at 2.90 Å, 2 Hf at 3.15 Å, 4 In at 3.33 Å
   Pd (0.000, 0.000, 0.233): 4 Hf at 2.78 Å, 4 In at 2.90 Å, 6 Pd at 2.95–3.36 Å

---

Crystal structures of PrHfO3 (±7 meV/atom)

A) Pm-3m, 69.5 Å³ per formula unit, energy above the lowest 73 meV/atom; a = 4.111 Å
   Pr (0.500, 0.500, 0.500): 12 O at 2.91 Å
   Hf (0.000, 0.000, 0.000): 6 O at 2.06 Å
   O (0.000, 0.000, 0.500): 2 Hf at 2.06 Å, 4 Pr at 2.91 Å

B) Pnma, 66.6 Å³ per formula unit, energy above the lowest 0 meV/atom; a = 5.855 Å, b = 7.984 Å, c = 5.701 Å
   Pr (0.072, 0.750, 0.987): 8 O at 2.38–2.78 Å
   Hf (0.000, 0.500, 0.500): 6 O at 2.10–2.14 Å
   O (0.029, 0.250, 0.609): 2 Hf at 2.10 Å, 2 Pr at 2.38–2.44 Å
   O (0.199, 0.051, 0.194): 2 Hf at 2.12–2.14 Å, 3 Pr at 2.47–2.78 Å

---

Crystal structures of PrHfO4 (±0.9 kcal/mol)

A) I4_1md, 71.1 Å³ per formula unit, relative energy 0.3 kcal/mol; a = 7.360 Å, c = 10.499 Å
   Pr: 8 O at 2.22–2.42 Å
   Hf: 8 O at 2.10–2.44 Å
   O: 0 to 4 Pr at 2.22–2.42 Å, 0 to 4 Hf at 2.10–2.44 Å
B) Cm, 71.1 Å³ per formula unit, relative energy 0.3 kcal/mol; a = 12.777 Å, b = 7.352 Å, c = 7.377 Å, β = 124.9 °
   Pr: 8 O at 2.17–2.44 Å
   Hf: 8 O at 2.04–2.68 Å
   O: 0 to 4 Hf at 2.04–2.68 Å, 0 to 4 Pr at 2.17–2.44 Å
C) C2/c, 73.9 Å³ per formula unit, relative energy 0.0 kcal/mol; a = 7.139 Å, b = 10.770 Å, c = 5.178 Å, β = 132.0 °
   Pr: 8 O at 2.25–2.46 Å
   Hf: 8 O at 2.03–2.89 Å
   O: 2 Hf at 2.03–2.89 Å, 2 Pr at 2.25–2.46 Å

---

Crystal structures of Ba2PrHfO6 (±1.5 kcal/mol)

A) Fm-3m, 156.4 Å³ per formula unit, relative energy 0.6 kcal/mol; a = 8.553 Å
   Ba (0.250, 0.250, 0.250): 12 O at 3.02 Å
   Pr (0.000, 0.000, 0.500): 6 O at 2.20 Å
   Hf (0.000, 0.500, 0.500): 6 O at 2.08 Å
   O (0.243, 0.500, 0.500): 1 Hf at 2.08 Å, 1 Pr at 2.20 Å, 4 Ba at 3.02 Å
B) Pn-3, 155.8 Å³ per formula unit, relative energy 0.0 kcal/mol; a = 8.542 Å; origin choice 2
   Ba (0.250, 0.250, 0.250): 12 O at 3.02 Å
   Ba (0.750, 0.750, 0.250): 12 O at 2.82–3.22 Å
   Pr (0.000, 0.000, 0.000): 6 O at 2.21 Å
   Hf (0.500, 0.500, 0.500): 6 O at 2.08 Å
   O (0.984, 0.017, 0.257): 1 Hf at 2.08 Å, 1 Pr at 2.21 Å, 4 Ba at 2.82–3.22 Å

---

Relaxed crystal structure (±3 kJ/mol per atom)

KPrHfZrO6
Space group F-43m (No. 216), 40 atoms in the conventional cell
Cell: a = 8.197 Å
K ×4 at 0.5000 0.0000 0.0000; neighbours 12 O at 2.90 Å
Pr ×4 at 0.5000 0.5000 0.0000; neighbours 12 O at 2.90 Å
Hf ×4 at 0.2500 0.7500 0.7500; neighbours 6 O at 2.04 Å
Zr ×4 at 0.2500 0.7500 0.2500; neighbours 6 O at 2.05 Å
O ×24 at 0.4995 0.7500 0.7500; neighbours 1 Hf at 2.04 Å, 1 Zr at 2.05 Å, 2 K at 2.90 Å, 2 Pr at 2.90 Å
Volume 137.7 Å³ per formula unit, formation energy -3284 kJ/mol

---

Crystal structures of Pr3Hf (±7 meV/atom)

1) I4/mmm, 119.0 Å³ per formula unit, relative energy 0 meV/atom; a = 4.932 Å, c = 9.784 Å
   Pr (0.500, 0.000, 0.750): 14 Pr at 3.47–4.93 Å, 4 Hf at 3.47 Å
   Pr (0.000, 0.000, 0.500): 12 Pr at 3.47–4.93 Å, 4 Hf at 3.49 Å
   Hf (0.000, 0.000, 0.000): 12 Pr at 3.47 Å
2) Pm-3m, 119.4 Å³ per formula unit, relative energy 0 meV/atom; a = 4.924 Å
   Pr (0.000, 0.500, 0.000): 4 Hf at 3.48 Å, 14 Pr at 3.48–4.92 Å
   Hf (0.500, 0.500, 0.500): 12 Pr at 3.48 Å